Isostructural CeRSi2, R = Co, Rh and Ir, Cmcm (No. 63) (computed, ±0.05 eV per atom)

| compound | a (Å) | b (Å) | c (Å) | formation energy (eV per formula unit) |
| --- | --- | --- | --- | --- |
| CeCoSi2 | 4.093 | 16.375 | 4.029 | -3.23 |
| CeRhSi2 | 4.242 | 16.740 | 4.146 | -3.97 |
| CeIrSi2 | 4.247 | 16.720 | 4.175 | -3.95 |

---

Ce2SiS5 polymorphs (±7 meV/atom)

1) P2_1/c, 195.5 Å³ per formula unit, relative energy 79 meV/atom; a = 8.826 Å, b = 8.085 Å, c = 10.984 Å, β = 93.7 °
   Ce (0.475, 0.422, 0.681): 9 S at 2.78–3.72 Å
   Ce (0.234, 0.627, 0.007): 8 S at 2.85–3.17 Å
   Si (0.764, 0.805, 0.121): 4 S at 2.08–2.16 Å
   S (0.432, 0.337, 0.942): 1 Si at 2.16 Å, 5 Ce at 2.97–3.72 Å
   S (0.057, 0.141, 0.392): 1 Si at 2.08 Å, 2 Ce at 2.86–2.91 Å
   S (0.278, 0.364, 0.198): 1 Si at 2.10 Å, 3 Ce at 2.91–3.02 Å
   S (0.255, 0.984, 0.989): 1 Si at 2.09 Å, 3 Ce at 2.87–3.16 Å
   S (0.299, 0.690, 0.761): 4 Ce at 2.78–3.17 Å

2) P2_1/c, 178.5 Å³ per formula unit, relative energy 0 meV/atom; a = 7.504 Å, b = 12.487 Å, c = 7.773 Å, β = 101.5 °
   Ce (0.837, 0.834, 0.365): 9 S at 2.86–3.31 Å
   Ce (0.240, 0.905, 0.044): 8 S at 2.80–3.08 Å
   Si (0.670, 0.116, 0.406): 4 S at 2.10–2.15 Å
   S (0.127, 0.703, 0.195): 1 Si at 2.15 Å, 4 Ce at 2.97–3.21 Å
   S (0.173, 0.972, 0.385): 1 Si at 2.12 Å, 3 Ce at 2.92–3.12 Å
   S (0.422, 0.498, 0.282): 1 Si at 2.10 Å, 3 Ce at 2.88–2.93 Å
   S (0.140, 0.379, 0.500): 4 Ce at 2.80–2.93 Å
   S (0.526, 0.728, 0.049): 1 Si at 2.10 Å, 3 Ce at 3.06–3.31 Å

---

Isostructural CeGSi3, G = Co, Rh and Ir, I4mm (No. 107) (±5 kJ/mol per atom)

| compound | a (Å) | c (Å) | volume per formula unit (Å³) | G–Si distance (Å) | formation energy (kJ/mol) |
| --- | --- | --- | --- | --- | --- |
| CeCoSi3 | 4.116 | 9.550 | 80.9 | 2.25 | -338 |
| CeRhSi3 | 4.220 | 9.745 | 86.8 | 2.35 | -415 |
| CeIrSi3 | 4.234 | 9.762 | 87.5 | 2.35 | -418 |